## Crystal structures (computed, ±5 kJ/mol per atom)

### Eu2SiS4
Space group P2_1/m (No. 11), 14 atoms in the conventional cell
Cell: a = 6.497 Å, b = 6.517 Å, c = 8.127 Å, β = 108.40 °
Eu ×2 at 0.2164 0.7500 0.0492
Eu ×2 at 0.2766 0.7500 0.5715
Si ×2 at 0.2193 0.2500 0.7960
S ×4 at 0.9952 0.4983 0.2644
S ×2 at 0.4159 0.2500 0.6322
S ×2 at 0.3867 0.2500 0.0651
Volume 163.3 Å³ per formula unit, formation energy -1240 kJ/mol

### Na3GaTaSi2PO12
Space group Cc (No. 9), 240 atoms in the conventional cell
Cell: a = 15.245 Å, b = 26.368 Å, c = 8.919 Å, β = 125.34 °
Na ×4 at 0.7603 0.7495 0.0055
Na ×4 at 0.2321 0.5852 0.0263
Na ×4 at 0.2316 0.9208 0.0334
Na ×4 at 0.9869 0.5393 0.7340
Na ×4 at 0.9880 0.8753 0.7370
Na ×4 at 0.4974 0.7059 0.7546
Na ×4 at 0.8327 0.6448 0.2974
Na ×4 at 0.8390 0.9782 0.3105
Na ×4 at 0.6864 0.8078 0.2505
Ta ×4 at 0.6047 0.7481 0.5644
Ta ×4 at 0.1025 0.5822 0.5602
Ta ×4 at 0.1039 0.9166 0.5561
Ga ×4 at 0.3968 0.7473 0.9467
Ga ×4 at 0.8997 0.5801 0.9442
Ga ×4 at 0.8992 0.9091 0.9477
Si ×4 at 0.8528 0.8001 0.7485
Si ×4 at 0.3573 0.6337 0.7557
Si ×4 at 0.3589 0.9669 0.7476
Si ×4 at 0.1430 0.7978 0.7382
Si ×4 at 0.6447 0.6297 0.7368
Si ×4 at 0.6454 0.9621 0.7376
P ×4 at 0.5014 0.8214 0.7452
P ×4 at 0.9929 0.6544 0.7413
P ×4 at 0.9991 0.9902 0.7258
O ×4 at 0.6477 0.6925 0.7373
O ×4 at 0.1458 0.5257 0.7340
O ×4 at 0.1478 0.8599 0.7338
O ×4 at 0.3467 0.6939 0.7640
O ×4 at 0.8498 0.5260 0.7672
O ×4 at 0.8476 0.8610 0.7577
O ×4 at 0.9372 0.6868 0.5689
O ×4 at 0.4572 0.5251 0.5642
O ×4 at 0.4517 0.8579 0.5890
O ×4 at 0.0570 0.6885 0.9125
O ×4 at 0.5558 0.5219 0.9057
O ×4 at 0.5682 0.8508 0.9327
O ×4 at 0.7483 0.7746 0.7245
O ×4 at 0.2514 0.6065 0.7262
O ×4 at 0.2522 0.9363 0.7002
O ×4 at 0.2509 0.7757 0.7717
O ×4 at 0.7560 0.6068 0.7984
O ×4 at 0.7613 0.9455 0.7945
O ×4 at 0.8574 0.7898 0.5763
O ×4 at 0.3757 0.6235 0.6016
O ×4 at 0.3894 0.9592 0.6074
O ×4 at 0.1305 0.7855 0.9060
O ×4 at 0.6173 0.6209 0.8918
O ×4 at 0.6277 0.9508 0.9029
O ×4 at 0.9567 0.7758 0.9381
O ×4 at 0.4547 0.6061 0.9459
O ×4 at 0.4538 0.9369 0.9402
O ×4 at 0.0422 0.7731 0.5540
O ×4 at 0.5452 0.6102 0.5397
O ×4 at 0.5492 0.9407 0.5440
O ×4 at 0.5817 0.7850 0.7475
O ×4 at 0.0822 0.6226 0.7457
O ×4 at 0.0861 0.9547 0.7440
O ×4 at 0.4168 0.7898 0.7430
O ×4 at 0.9151 0.6188 0.7395
O ×4 at 0.9092 0.9592 0.7047
Volume 243.7 Å³ per formula unit, formation energy -5282 kJ/mol

### YRhIn
Space group P-62m (No. 189), 9 atoms in the conventional cell
Cell: a = 7.421 Å, c = 3.880 Å
Y ×3 at 0.0000 0.5926 0.0000
In ×3 at 0.0000 0.2560 0.5000
Rh ×2 at 0.3333 0.6667 0.5000
Rh ×1 at 0.0000 0.0000 0.0000
Volume 61.7 Å³ per formula unit, formation energy -238 kJ/mol
Same arrangement of atoms: ErIrSn, CePtSn, NdPtIn, SmRhIn


## Crystal structures (±0.05 eV/atom)

CoPt
Space group R-3m (No. 166), 6 atoms in the conventional cell
Cell: a = 2.679 Å, c = 12.779 Å
Co ×3 at 0.0000 0.0000 0.0000; neighbours 6 Pt at 2.63 Å, 6 Co at 2.68 Å
Pt ×3 at 0.6667 0.3333 0.8333; neighbours 6 Co at 2.63 Å, 6 Pt at 2.68 Å
Volume 26.5 Å³ per formula unit, formation energy -0.091 eV/atom
Same arrangement of atoms: CuAu, VAu, RhPd, AgCd

---

NiH12SO10
Space group Cc (No. 9), 192 atoms in the conventional cell
Cell: a = 9.805 Å, b = 7.174 Å, c = 24.040 Å, β = 99.18 °
Ni ×4 at 0.0039 0.4908 0.4979; neighbours 6 O at 2.03–2.07 Å
Ni ×4 at 0.9986 0.5536 0.7510; neighbours 6 O at 2.04–2.08 Å
H ×4 at 0.1572 0.3030 0.5753; neighbours 1 O at 0.97 Å
H ×4 at 0.8440 0.3119 0.9246; neighbours 1 O at 0.97 Å
H ×4 at 0.0339 0.1700 0.5519; neighbours 1 O at 0.98 Å
H ×4 at 0.9678 0.1798 0.9482; neighbours 1 O at 0.98 Å
H ×4 at 0.8024 0.3634 0.5516; neighbours 1 O at 0.97 Å
H ×4 at 0.2054 0.3603 0.9510; neighbours 1 O at 0.97 Å
H ×4 at 0.7292 0.4739 0.4979; neighbours 1 O at 0.97 Å
H ×4 at 0.7776 0.9661 0.0052; neighbours 1 O at 0.97 Å
H ×4 at 0.6180 0.1769 0.5912; neighbours 1 O at 0.97 Å
H ×4 at 0.8792 0.6853 0.9070; neighbours 1 O at 0.97 Å
H ×4 at 0.4797 0.2688 0.5649; neighbours 1 O at 0.98 Å
H ×4 at 0.0180 0.7817 0.9305; neighbours 1 O at 0.98 Å
H ×4 at 0.0663 0.2419 0.7016; neighbours 1 O at 0.98 Å
H ×4 at 0.9304 0.2422 0.7997; neighbours 1 O at 0.98 Å
H ×4 at 0.1631 0.4019 0.6894; neighbours 1 O at 0.98 Å
H ×4 at 0.8328 0.4012 0.8120; neighbours 1 O at 0.98 Å
H ×4 at 0.1616 0.6628 0.8437; neighbours 1 O at 0.97 Å
H ×4 at 0.8337 0.6643 0.6582; neighbours 1 O at 0.97 Å
H ×4 at 0.1593 0.4434 0.8446; neighbours 1 O at 0.97 Å
H ×4 at 0.8370 0.4441 0.6571; neighbours 1 O at 0.97 Å
H ×4 at 0.7070 0.2773 0.7375; neighbours 1 O at 0.97 Å
H ×4 at 0.7901 0.7785 0.7643; neighbours 1 O at 0.97 Å
H ×4 at 0.5749 0.3570 0.6995; neighbours 1 O at 0.98 Å
H ×4 at 0.9228 0.8586 0.8019; neighbours 1 O at 0.98 Å
S ×4 at 0.8698 0.0487 0.6222; neighbours 4 O at 1.47–1.48 Å
S ×4 at 0.6275 0.5495 0.8782; neighbours 4 O at 1.47 Å
O ×4 at 0.0965 0.2645 0.5411; neighbours 2 H at 0.97 Å, 1 Ni at 2.06 Å
O ×4 at 0.9109 0.2829 0.9579; neighbours 2 H at 0.97 Å, 1 Ni at 2.03 Å
O ×4 at 0.8134 0.4115 0.5148; neighbours 2 H at 0.97 Å, 1 Ni at 2.05 Å
O ×4 at 0.1949 0.4606 0.9771; neighbours 2 H at 0.97 Å, 1 Ni at 2.04 Å
O ×4 at 0.5265 0.1488 0.5707; neighbours 2 H at 0.97 Å, 1 Ni at 2.07 Å
O ×4 at 0.9737 0.6597 0.9248; neighbours 2 H at 0.97 Å, 1 Ni at 2.04 Å
O ×4 at 0.1161 0.3514 0.7190; neighbours 2 H at 0.98 Å, 1 Ni at 2.08 Å
O ×4 at 0.8802 0.3517 0.7823; neighbours 2 H at 0.98 Å, 1 Ni at 2.07 Å
O ×4 at 0.1503 0.5523 0.8201; neighbours 2 H at 0.97 Å, 1 Ni at 2.04 Å
O ×4 at 0.8469 0.5531 0.6815; neighbours 2 H at 0.97 Å, 1 Ni at 2.05 Å
O ×4 at 0.6170 0.2435 0.7169; neighbours 2 H at 0.97 Å, 1 Ni at 2.04 Å
O ×4 at 0.8808 0.7453 0.7843; neighbours 2 H at 0.97 Å, 1 Ni at 2.04 Å
O ×4 at 0.7996 0.2317 0.6167; neighbours 1 S at 1.48 Å
O ×4 at 0.1983 0.2314 0.8836; neighbours 1 S at 1.47 Å
O ×4 at 0.7717 0.9027 0.6338; neighbours 1 S at 1.48 Å
O ×4 at 0.7247 0.4020 0.8667; neighbours 1 S at 1.48 Å
O ×4 at 0.9161 0.0041 0.5679; neighbours 1 S at 1.48 Å
O ×4 at 0.5805 0.5063 0.9323; neighbours 1 S at 1.48 Å
O ×4 at 0.9883 0.0540 0.6678; neighbours 1 S at 1.47 Å
O ×4 at 0.0094 0.0550 0.8323; neighbours 1 S at 1.47 Å
Volume 208.7 Å³ per formula unit, formation energy -1.243 eV/atom

---

NbSeBr3
Space group P2/c (No. 13), 20 atoms in the conventional cell
Cell: a = 6.544 Å, b = 6.867 Å, c = 12.473 Å, β = 99.13 °
Nb ×4 at 0.9289 0.6411 0.3508; neighbours 5 Br at 2.52–2.71 Å, 2 Se at 2.57–2.65 Å, 1 Nb at 2.82 Å
Se ×4 at 0.8352 0.0860 0.7010; neighbours 1 Se at 2.30 Å, 2 Nb at 2.57–2.65 Å
Br ×4 at 0.6375 0.8000 0.4280; neighbours 1 Nb at 2.52 Å
Br ×4 at 0.7442 0.4366 0.1918; neighbours 2 Nb at 2.57–2.68 Å
Br ×4 at 0.8402 0.3128 0.4555; neighbours 2 Nb at 2.66–2.71 Å
Volume 138.4 Å³ per formula unit, formation energy -0.949 eV/atom

---

Ca2MgC3O9
Space group Cc (No. 9), 60 atoms in the conventional cell
Cell: a = 8.394 Å, b = 14.529 Å, c = 6.124 Å, β = 117.34 °
Ca ×4 at 0.7295 0.7493 0.4944; neighbours 8 O at 2.29–3.13 Å
Ca ×4 at 0.7542 0.4157 0.5040; neighbours 6 O at 2.29–2.39 Å
Mg ×4 at 0.2531 0.5839 0.5022; neighbours 6 O at 2.07–2.21 Å
C ×4 at 0.9987 0.7497 0.2552; neighbours 3 O at 1.27–1.29 Å
C ×4 at 0.0198 0.4208 0.2571; neighbours 3 O at 1.28 Å
C ×4 at 0.4842 0.5788 0.2377; neighbours 3 O at 1.28 Å
O ×4 at 0.8670 0.7084 0.2609; neighbours 1 C at 1.27 Å, 2 Ca at 2.29 Å
O ×4 at 0.8916 0.3730 0.2608; neighbours 1 C at 1.29 Å, 3 Ca at 2.35–3.10 Å
O ×4 at 0.3539 0.5351 0.2461; neighbours 1 C at 1.29 Å, 2 Mg at 2.18–2.21 Å
O ×4 at 0.1452 0.3792 0.2336; neighbours 1 C at 1.28 Å, 1 Mg at 2.07 Å, 1 Ca at 2.36 Å
O ×4 at 0.6176 0.5350 0.2404; neighbours 1 C at 1.28 Å, 2 Ca at 2.29–2.33 Å
O ×4 at 0.1392 0.7040 0.2862; neighbours 1 C at 1.29 Å, 1 Mg at 2.13 Å, 1 Ca at 2.34 Å
O ×4 at 0.4830 0.3334 0.7271; neighbours 1 C at 1.28 Å, 2 Ca at 2.29 Å
O ×4 at 0.0201 0.4915 0.7806; neighbours 1 C at 1.28 Å, 1 Mg at 2.10 Å, 1 Ca at 2.36 Å
O ×4 at 0.4929 0.6630 0.7139; neighbours 1 C at 1.29 Å, 1 Mg at 2.16 Å, 2 Ca at 2.39–3.13 Å
Volume 165.9 Å³ per formula unit, formation energy -2.445 eV/atom